# Crystal structures (calculated, machine-learned potential, ±0.05 eV/atom)

Li2FeSiCO7
Space group P2_1/m (No. 11), 24 atoms in the conventional cell
Cell: a = 5.093 Å, b = 6.080 Å, c = 8.401 Å, β = 92.91 °
Li ×4 at 0.7233 0.5227 0.2875
Fe ×2 at 0.2931 0.7500 0.1550
Si ×2 at 0.2087 0.2500 0.0631
C ×2 at 0.2250 0.7500 0.4489
O ×2 at 0.7898 0.2500 0.4028
O ×2 at 0.4509 0.7500 0.3816
O ×2 at 0.0247 0.7500 0.3487
O ×2 at 0.6694 0.7500 0.1091
O ×2 at 0.8873 0.2500 0.0367
O ×4 at 0.3049 0.0442 0.1745
Volume 129.9 Å³ per formula unit, formation energy -2.059 eV/atom

BaPtP
Space group P2_13 (No. 198), 12 atoms in the conventional cell
Cell: a = 6.515 Å
Ba ×4 at 0.1395 0.8605 0.3605
P ×4 at 0.0826 0.4174 0.5826
Pt ×4 at 0.6519 0.8481 0.1519
Volume 69.1 Å³ per formula unit, formation energy -1.129 eV/atom

Lu2FeS4
Space group P1 (No. 1), 56 atoms in the conventional cell
Cell: a = 7.561 Å, b = 7.687 Å, c = 24.981 Å, α = 90.07 °, β = 98.48 °, γ = 119.44 °
Lu ×1 at 0.5032 0.5030 0.0040
Lu ×1 at 0.7389 0.3707 0.1201
Lu ×1 at 0.5211 0.2910 0.2558
Lu ×1 at 0.2521 0.3709 0.1207
Lu ×1 at 0.9896 0.2219 0.2579
Lu ×1 at 0.2602 0.1309 0.3849
Lu ×1 at 0.7412 0.8562 0.1227
Lu ×1 at 0.9756 0.9624 0.5049
Lu ×1 at 0.7394 0.3593 0.6205
Lu ×1 at 0.7492 0.1303 0.3844
Lu ×1 at 0.5081 0.7503 0.7462
Lu ×1 at 0.2537 0.6313 0.3844
Lu ×1 at 0.2547 0.1340 0.8729
Lu ×1 at 0.2539 0.8646 0.6234
Lu ×1 at 0.2588 0.6454 0.8774
Lu ×1 at 0.7669 0.6458 0.8779
Fe ×1 at 0.2174 0.4018 0.5519
Fe ×1 at 0.2847 0.8453 0.2154
Fe ×1 at 0.7156 0.1580 0.7893
Fe ×1 at 0.7505 0.8644 0.6226
Fe ×1 at 0.7568 0.6318 0.3849
Fe ×1 at 0.9903 0.7492 0.7476
Fe ×1 at 0.2782 0.3395 0.7033
Fe ×1 at 0.8168 0.1630 0.9690
S ×1 at 0.3804 0.6814 0.0669
S ×1 at 0.6225 0.5569 0.1887
S ×1 at 0.8681 0.6799 0.0660
S ×1 at 0.3791 0.1960 0.0620
S ×1 at 0.0981 0.5097 0.1906
S ×1 at 0.8844 0.4356 0.3185
S ×1 at 0.1243 0.3104 0.4464
S ×1 at 0.6208 0.0661 0.1939
S ×1 at 0.3659 0.4364 0.3187
S ×1 at 0.8712 0.1739 0.0664
S ×1 at 0.8811 0.9413 0.3238
S ×1 at 0.1395 0.0653 0.1941
S ×1 at 0.6346 0.3407 0.4344
S ×1 at 0.3577 0.1781 0.5657
S ×1 at 0.1156 0.8104 0.4386
S ×1 at 0.6270 0.0646 0.6892
S ×1 at 0.8862 0.1778 0.5674
S ×1 at 0.3798 0.9474 0.3163
S ×1 at 0.6258 0.8088 0.4379
S ×1 at 0.4283 0.7364 0.5651
S ×1 at 0.0787 0.0006 0.6867
S ×1 at 0.8719 0.9488 0.8090
S ×1 at 0.6216 0.5537 0.6865
S ×1 at 0.1340 0.8357 0.9307
S ×1 at 0.3769 0.9424 0.8068
S ×1 at 0.8768 0.6779 0.5675
S ×1 at 0.1261 0.5539 0.6875
S ×1 at 0.9036 0.4949 0.8085
S ×1 at 0.6245 0.8118 0.9376
S ×1 at 0.1355 0.3275 0.9327
S ×1 at 0.3824 0.4507 0.8088
S ×1 at 0.6258 0.3265 0.9326
Volume 155.8 Å³ per formula unit, formation energy -1.708 eV/atom